# Relaxed crystal structure (computed, ±1.2 kcal/mol per atom)

Ca3Al2As4
Space group C2/c (No. 15), 36 atoms in the conventional cell
Cell: a = 12.932 Å, b = 10.097 Å, c = 6.582 Å, β = 91.04 °
Ca ×4 at 0.5000 0.0999 0.7500; neighbours 6 As at 2.89–3.10 Å, 4 Al at 3.43–3.64 Å, 4 Ca at 3.67–3.86 Å
Ca ×8 at 0.6210 0.6278 0.9721; neighbours 6 As at 2.91–3.36 Å, 2 Al at 3.43–3.64 Å, 6 Ca at 3.67–4.24 Å
Al ×8 at 0.7039 0.8761 0.5887; neighbours 4 As at 2.43–2.50 Å, 4 Ca at 3.43–3.64 Å
As ×8 at 0.3457 0.9117 0.5612; neighbours 2 Al at 2.43 Å, 4 Ca at 2.89–3.01 Å
As ×8 at 0.3888 0.3298 0.5229; neighbours 2 Al at 2.48–2.50 Å, 5 Ca at 3.01–3.36 Å
Volume 214.8 Å³ per formula unit, formation energy -230 kcal/mol

* * *

# Relaxed crystal structures (±0.03 eV/atom)

### LaCrSe2O
Space group C2/m (No. 12), 20 atoms in the conventional cell
Cell: a = 11.712 Å, b = 3.860 Å, c = 8.282 Å, β = 90.01 °
La ×4 at 0.7711 0.5000 0.6971; neighbours 3 O at 2.37–2.45 Å, 7 Se at 3.15–3.91 Å
Cr ×2 at 0.0000 0.0000 0.5000; neighbours 2 O at 1.98 Å, 4 Se at 2.59 Å
Cr ×2 at 0.5000 0.0000 0.0000; neighbours 6 Se at 2.54–2.56 Å
Se ×4 at 0.6390 0.5000 0.0284; neighbours 2 Cr at 2.54 Å, 3 La at 3.15 Å
Se ×4 at 0.9543 0.5000 0.3018; neighbours 3 Cr at 2.56–2.59 Å, 4 La at 3.22–3.91 Å
O ×4 at 0.6642 0.5000 0.4426; neighbours 1 Cr at 1.98 Å, 3 La at 2.37–2.45 Å
Volume 93.6 Å³ per formula unit, formation energy -2.118 eV/atom

### AgBaMgO2
Space group Imm2 (No. 44), 10 atoms in the conventional cell
Cell: a = 3.388 Å, b = 3.585 Å, c = 15.734 Å
Ba ×2 at 0.5000 0.5000 0.6166; neighbours 6 O at 2.61–2.79 Å
Mg ×2 at 0.0000 0.0000 0.4266; neighbours 2 O at 1.90 Å
Ag ×2 at 0.5000 0.5000 0.3047; neighbours 1 O at 2.11 Å
O ×2 at 0.5000 0.0000 0.4810; neighbours 2 Mg at 1.90 Å, 2 Ba at 2.79 Å
O ×2 at 0.0000 0.0000 0.6704; neighbours 1 Ag at 2.11 Å, 4 Ba at 2.61 Å
Volume 95.6 Å³ per formula unit, formation energy -1.676 eV/atom

### BaCaNdFeO6
Space group F-43m (No. 216), 40 atoms in the conventional cell
Cell: a = 8.008 Å
Ba ×4 at 0.0000 0.5000 0.0000; neighbours 12 O at 2.84 Å
Ca ×4 at 0.2500 0.2500 0.2500; neighbours 6 O at 2.17 Å
Nd ×4 at 0.5000 0.5000 0.0000; neighbours 12 O at 2.84 Å
Fe ×4 at 0.7500 0.7500 0.7500; neighbours 6 O at 1.83 Å
O ×24 at 0.9790 0.2500 0.2500; neighbours 1 Fe at 1.83 Å, 1 Ca at 2.17 Å, 2 Nd at 2.84 Å, 2 Ba at 2.84 Å
Volume 128.4 Å³ per formula unit, formation energy -2.572 eV/atom

### Cu2Mn3CrP6O24
Space group P1 (No. 1), 36 atoms in the conventional cell
Cell: a = 8.163 Å, b = 8.254 Å, c = 8.382 Å, α = 118.20 °, β = 91.67 °, γ = 118.76 °
Mn ×1 at 0.8627 0.2886 0.1482; neighbours 6 O at 1.86–2.20 Å
Mn ×1 at 0.6395 0.7148 0.3550; neighbours 6 O at 1.83–1.95 Å
Mn ×1 at 0.3593 0.2847 0.6439; neighbours 6 O at 1.81–1.96 Å
Cr ×1 at 0.1402 0.7195 0.8581; neighbours 6 O at 1.90–2.05 Å
Cu ×1 at 0.9981 0.9970 0.9954; neighbours 6 O at 1.97–2.31 Å
Cu ×1 at 0.4989 0.9995 0.5000; neighbours 6 O at 2.02–2.32 Å
P ×1 at 0.2469 0.4839 0.0321; neighbours 4 O at 1.49–1.55 Å
P ×1 at 0.9513 0.2142 0.4672; neighbours 4 O at 1.50–1.58 Å
P ×1 at 0.5420 0.7836 0.7450; neighbours 4 O at 1.50–1.57 Å
P ×1 at 0.4576 0.2109 0.2506; neighbours 4 O at 1.50–1.57 Å
P ×1 at 0.0514 0.7934 0.5388; neighbours 4 O at 1.49–1.58 Å
P ×1 at 0.7518 0.5156 0.9688; neighbours 4 O at 1.50–1.55 Å
O ×1 at 0.6866 0.6371 0.1249; neighbours 1 P at 1.52 Å, 1 Mn at 1.84 Å
O ×1 at 0.5028 0.4382 0.3150; neighbours 1 P at 1.52 Å, 1 Mn at 1.84 Å
O ×1 at 0.0849 0.3000 0.0504; neighbours 1 P at 1.54 Å, 1 Mn at 1.99 Å, 1 Cu at 2.04 Å
O ×1 at 0.8851 0.8147 0.4879; neighbours 1 P at 1.52 Å, 1 Mn at 1.83 Å
O ×1 at 0.1834 0.6103 0.9985; neighbours 1 P at 1.49 Å, 1 Cr at 1.90 Å
O ×1 at 0.4116 0.6638 0.2314; neighbours 1 P at 1.55 Å, 1 Mn at 1.85 Å, 1 Cu at 2.32 Å
O ×1 at 0.9399 0.1831 0.2712; neighbours 1 P at 1.53 Å, 1 Mn at 1.89 Å, 1 Cu at 2.31 Å
O ×1 at 0.7437 0.0211 0.4394; neighbours 1 P at 1.58 Å, 1 Mn at 1.95 Å, 1 Cu at 2.02 Å
O ×1 at 0.6151 0.1774 0.1888; neighbours 1 P at 1.50 Å, 1 Mn at 1.90 Å
O ×1 at 0.5555 0.8191 0.5760; neighbours 1 P at 1.57 Å, 1 Mn at 1.94 Å, 1 Cu at 2.09 Å
O ×1 at 0.2557 0.0366 0.0884; neighbours 1 P at 1.54 Å, 1 Cu at 2.03 Å, 1 Cr at 2.05 Å
O ×1 at 0.0340 0.5883 0.3892; neighbours 1 P at 1.49 Å, 1 Mn at 1.98 Å
O ×1 at 0.9797 0.4244 0.6248; neighbours 1 P at 1.50 Å, 1 Cr at 1.94 Å
O ×1 at 0.7436 0.9484 0.9024; neighbours 1 P at 1.52 Å, 1 Cu at 1.97 Å, 1 Mn at 2.20 Å
O ×1 at 0.4428 0.1780 0.4204; neighbours 1 P at 1.57 Å, 1 Mn at 1.96 Å, 1 Cu at 2.09 Å
O ×1 at 0.3860 0.8183 0.8096; neighbours 1 P at 1.50 Å, 1 Cr at 1.91 Å
O ×1 at 0.2585 0.9864 0.5653; neighbours 1 P at 1.58 Å, 1 Mn at 1.91 Å, 1 Cu at 2.02 Å
O ×1 at 0.0599 0.8284 0.7347; neighbours 1 P at 1.52 Å, 1 Cr at 1.93 Å, 1 Cu at 2.20 Å
O ×1 at 0.5890 0.3361 0.7692; neighbours 1 P at 1.55 Å, 1 Mn at 1.87 Å, 1 Cu at 2.32 Å
O ×1 at 0.8131 0.3892 0.0078; neighbours 1 P at 1.50 Å, 1 Mn at 1.86 Å
O ×1 at 0.1131 0.1823 0.5069; neighbours 1 P at 1.52 Å, 1 Mn at 1.84 Å
O ×1 at 0.9146 0.6972 0.9498; neighbours 1 P at 1.54 Å, 1 Cr at 1.98 Å, 1 Cu at 2.05 Å
O ×1 at 0.4899 0.5513 0.6707; neighbours 1 P at 1.52 Å, 1 Mn at 1.81 Å
O ×1 at 0.3120 0.3647 0.8739; neighbours 1 P at 1.52 Å, 1 Mn at 1.84 Å
Volume 411.5 Å³ per formula unit, formation energy -2.134 eV/atom

### SrNi4SmO12
Space group P4/mmm (No. 123), 18 atoms in the conventional cell
Cell: a = 5.273 Å, c = 7.489 Å
Sr ×1 at 0.5000 0.5000 0.0000; neighbours 12 O at 2.64–2.79 Å
Sm ×1 at 0.0000 0.0000 0.5000; neighbours 12 O at 2.50–2.64 Å
Ni ×4 at 0.5000 0.0000 0.7549; neighbours 6 O at 1.84–1.91 Å
O ×8 at 0.7585 0.7585 0.7307; neighbours 2 Ni at 1.87 Å, 1 Sm at 2.50 Å, 1 Sr at 2.79 Å
O ×2 at 0.5000 0.0000 0.5000; neighbours 2 Ni at 1.91 Å, 2 Sm at 2.64 Å
O ×2 at 0.5000 0.0000 0.0000; neighbours 2 Ni at 1.84 Å, 2 Sr at 2.64 Å
Volume 208.2 Å³ per formula unit, formation energy -1.004 eV/atom

### MgVOF2
Space group Cm (No. 8), 10 atoms in the conventional cell
Cell: a = 9.887 Å, b = 4.035 Å, c = 3.061 Å, β = 107.46 °
Mg ×2 at 0.3243 0.0000 0.3275; neighbours 2 O at 1.96 Å, 4 F at 2.02–2.20 Å
V ×2 at 0.9992 0.0000 0.9966; neighbours 2 O at 2.06 Å, 4 F at 2.16 Å
O ×2 at 0.4535 0.0000 0.9528; neighbours 2 Mg at 1.96 Å, 2 V at 2.06 Å
F ×2 at 0.3380 0.5000 0.3396; neighbours 2 Mg at 2.02 Å, 2 V at 2.16 Å
F ×2 at 0.1612 0.0000 0.6543; neighbours 2 Mg at 2.14–2.20 Å, 2 V at 2.16 Å
Volume 58.2 Å³ per formula unit, formation energy -2.848 eV/atom